# Relaxed crystal structure (computed, ±0.05 eV per atom)

CoH12CN4ClO7
Space group Pnma (No. 62), 104 atoms in the conventional cell
Cell: a = 17.063 Å, b = 8.028 Å, c = 6.885 Å
Co ×4 at 0.5768 0.2500 0.6146
H ×8 at 0.6530 0.0375 0.8127
H ×8 at 0.5784 0.1096 0.9386
H ×8 at 0.5641 0.9715 0.7661
H ×8 at 0.6947 0.1477 0.4445
H ×4 at 0.7262 0.2500 0.6354
H ×8 at 0.4404 0.1457 0.6463
H ×4 at 0.4629 0.2500 0.8445
C ×4 at 0.5383 0.2500 0.2914
N ×8 at 0.5961 0.0736 0.8032
N ×4 at 0.4675 0.2500 0.6971
N ×4 at 0.6853 0.2500 0.5284
Cl ×4 at 0.7732 0.2500 0.0066
O ×8 at 0.5511 0.1157 0.3934
O ×4 at 0.5147 0.2500 0.1204
O ×4 at 0.8364 0.2500 0.1444
O ×4 at 0.6992 0.2500 0.1053
O ×8 at 0.7787 0.1040 0.8836
Volume 235.8 Å³ per formula unit, formation energy -15.19 eV per formula unit